Relaxed crystal structures (calculated, ±0.05 eV/atom)

### Ho3Ru2
Space group P6_3/m (No. 176), 10 atoms in the conventional cell
Cell: a = 7.512 Å, c = 4.650 Å
Ho ×6 at 0.6150 0.6948 0.7500; neighbours 5 Ru at 2.89–3.08 Å, 12 Ho at 3.45–4.65 Å
Ru ×2 at 0.6667 0.3333 0.7500; neighbours 9 Ho at 2.93–3.08 Å
Ru ×2 at 0.0000 0.0000 0.0000; neighbours 2 Ru at 2.32 Å, 6 Ho at 2.89 Å
Volume 113.6 Å³ per formula unit, formation energy -0.239 eV/atom

### HoScRu2
Space group Fm-3m (No. 225), 16 atoms in the conventional cell
Cell: a = 6.539 Å
Ho ×4 at 0.0000 0.0000 0.0000; neighbours 8 Ru at 2.83 Å, 6 Sc at 3.27 Å, 12 Ho at 4.62 Å
Sc ×4 at 0.5000 0.5000 0.5000; neighbours 8 Ru at 2.83 Å, 6 Ho at 3.27 Å
Ru ×8 at 0.2500 0.7500 0.2500; neighbours 4 Sc at 2.83 Å, 4 Ho at 2.83 Å, 6 Ru at 3.27 Å
Volume 69.9 Å³ per formula unit, formation energy -0.412 eV/atom

### Ho3Ru4Si12
Space group Cmce (No. 64), 76 atoms in the conventional cell
Cell: a = 18.401 Å, b = 8.056 Å, c = 8.056 Å
Ho ×4 at 0.5000 0.5000 0.5000; neighbours 12 Si at 3.00–3.07 Å, 6 Ru at 3.11–3.18 Å
Ho ×8 at 0.2500 0.2521 0.2500; neighbours 12 Si at 2.95–3.20 Å, 4 Ru at 3.20–3.23 Å, 4 Ho at 4.03 Å
Si ×8 at 0.2060 0.5000 0.5000; neighbours 1 Ru at 2.30 Å, 4 Si at 2.46 Å, 4 Ho at 2.95–2.97 Å
Si ×8 at 0.0000 0.8321 0.1678; neighbours 3 Ru at 2.35–2.39 Å, 4 Si at 2.62 Å, 2 Ho at 3.00 Å
Si ×16 at 0.3827 0.0050 0.2715; neighbours 2 Ru at 2.39–2.51 Å, 4 Si at 2.46–2.66 Å, 3 Ho at 3.07–3.18 Å
Si ×16 at 0.3827 0.2285 0.4947; neighbours 2 Ru at 2.38–2.51 Å, 4 Si at 2.46–2.66 Å, 3 Ho at 3.07–3.20 Å
Ru ×8 at 0.3310 0.5000 0.5000; neighbours 5 Si at 2.30–2.39 Å, 5 Ho at 3.11–3.23 Å
Ru ×8 at 0.5000 0.1262 0.3738; neighbours 7 Si at 2.35–2.51 Å, 1 Ru at 2.88 Å, 2 Ho at 3.18 Å
Volume 298.5 Å³ per formula unit, formation energy -0.631 eV/atom

### HoRu2Si2
Space group I4/mmm (No. 139), 10 atoms in the conventional cell
Cell: a = 4.150 Å, c = 9.429 Å
Ho ×2 at 0.5000 0.5000 0.5000; neighbours 8 Ru at 3.14 Å, 10 Si at 3.19–3.47 Å, 4 Ho at 4.15 Å
Si ×4 at 0.0000 0.0000 0.6315; neighbours 4 Ru at 2.36 Å, 1 Si at 2.48 Å, 5 Ho at 3.19–3.47 Å
Ru ×4 at 0.0000 0.5000 0.7500; neighbours 4 Si at 2.36 Å, 4 Ru at 2.93 Å, 4 Ho at 3.14 Å
Volume 81.2 Å³ per formula unit, formation energy -0.892 eV/atom

YHoRu2
Space group Fm-3m (No. 225), 16 atoms in the conventional cell
Cell: a = 6.732 Å
Y ×4 at 0.5000 0.5000 0.5000; neighbours 8 Ru at 2.92 Å, 6 Ho at 3.37 Å
Ho ×4 at 0.0000 0.0000 0.0000; neighbours 8 Ru at 2.92 Å, 6 Y at 3.37 Å, 12 Ho at 4.76 Å
Ru ×8 at 0.2500 0.2500 0.7500; neighbours 4 Y at 2.92 Å, 4 Ho at 2.92 Å, 6 Ru at 3.37 Å
Volume 76.3 Å³ per formula unit, formation energy -0.295 eV/atom
Same arrangement of atoms: TmTaOs2, PmPt2In, LiThPt2, TbCu2Al

---

Ho2RuZn
Space group Fm-3m (No. 225), 16 atoms in the conventional cell
Cell: a = 6.858 Å
Ho ×8 at 0.2500 0.2500 0.7500; neighbours 4 Zn at 2.97 Å, 4 Ru at 2.97 Å, 6 Ho at 3.43 Å
Zn ×4 at 0.5000 0.5000 0.5000; neighbours 8 Ho at 2.97 Å
Ru ×4 at 0.0000 0.0000 0.0000; neighbours 8 Ho at 2.97 Å
Volume 80.6 Å³ per formula unit, formation energy -0.383 eV/atom
Same arrangement of atoms: Yb2HgGa, Eu2CdHg, Tm2HgTl, Ho2ZnTl

---

Ho2S3
Space group P2_1/m (No. 11), 30 atoms in the conventional cell
Cell: a = 10.105 Å, b = 4.005 Å, c = 17.430 Å, β = 98.66 °
Ho ×2 at 0.9521 0.2500 0.3852; neighbours 7 S at 2.71–2.91 Å
Ho ×2 at 0.0129 0.2500 0.1021; neighbours 6 S at 2.67–2.81 Å
Ho ×2 at 0.3133 0.2500 0.7804; neighbours 6 S at 2.67–2.84 Å
Ho ×2 at 0.6706 0.2500 0.7192; neighbours 6 S at 2.62–2.81 Å
Ho ×2 at 0.3738 0.2500 0.0695; neighbours 7 S at 2.68–2.90 Å
Ho ×2 at 0.3110 0.2500 0.4803; neighbours 7 S at 2.71–2.94 Å
S ×2 at 0.1320 0.2500 0.9683; neighbours 4 Ho at 2.67–2.79 Å
S ×2 at 0.1812 0.2500 0.3179; neighbours 4 Ho at 2.64–2.94 Å
S ×2 at 0.5495 0.2500 0.5757; neighbours 4 Ho at 2.62–2.71 Å
S ×2 at 0.7903 0.2500 0.8693; neighbours 5 Ho at 2.71–2.90 Å
S ×2 at 0.4923 0.2500 0.2318; neighbours 5 Ho at 2.81–2.90 Å
S ×2 at 0.8617 0.2500 0.2183; neighbours 4 Ho at 2.67–2.91 Å
S ×2 at 0.5508 0.7500 0.0750; neighbours 4 Ho at 2.68–2.74 Å
S ×2 at 0.7693 0.7500 0.3727; neighbours 4 Ho at 2.67–2.80 Å
S ×2 at 0.1155 0.7500 0.4671; neighbours 5 Ho at 2.76–2.84 Å
Volume 116.2 Å³ per formula unit, formation energy -2.386 eV/atom

---

HoS2
Space group P1 (No. 1), 6 atoms in the conventional cell
Cell: a = 4.891 Å, b = 5.287 Å, c = 5.466 Å, α = 103.21 °, β = 93.12 °, γ = 97.47 °
Ho ×1 at 0.5500 0.2432 0.8369; neighbours 7 S at 2.68–2.92 Å
Ho ×1 at 0.0568 0.5760 0.4788; neighbours 7 S at 2.65–2.94 Å
S ×1 at 0.9700 0.7056 0.0190; neighbours 1 S at 2.09 Å, 3 Ho at 2.78–2.94 Å
S ×1 at 0.0163 0.1068 0.6415; neighbours 4 Ho at 2.68–2.81 Å
S ×1 at 0.3792 0.7368 0.9219; neighbours 1 S at 2.09 Å, 3 Ho at 2.71–2.85 Å
S ×1 at 0.5278 0.3816 0.3519; neighbours 4 Ho at 2.65–2.91 Å
Volume 68.0 Å³ per formula unit, formation energy -1.863 eV/atom

---

Ho2S3
Space group R-3c (No. 167), 30 atoms in the conventional cell
Cell: a = 6.851 Å, c = 18.198 Å
Ho ×12 at 0.6667 0.3333 0.1849; neighbours 6 S at 2.68–2.76 Å
S ×18 at 0.7002 0.0000 0.2500; neighbours 4 Ho at 2.68–2.76 Å
Volume 123.3 Å³ per formula unit, formation energy -2.369 eV/atom
Same arrangement of atoms: Np2O3, Pu2S3, Pa2S3, Mn2S3

---

Ho5S7
Space group C2/m (No. 12), 24 atoms in the conventional cell
Cell: a = 12.710 Å, b = 3.782 Å, c = 11.476 Å, β = 104.91 °
Ho ×2 at 0.0000 0.0000 0.0000; neighbours 6 S at 2.65–2.72 Å
Ho ×4 at 0.8871 0.0000 0.5790; neighbours 6 S at 2.66–2.78 Å
Ho ×4 at 0.6981 0.0000 0.8106; neighbours 7 S at 2.70–2.93 Å
S ×2 at 0.0000 0.5000 0.5000; neighbours 4 Ho at 2.67 Å
S ×4 at 0.8412 0.5000 0.9489; neighbours 5 Ho at 2.72–2.93 Å
S ×4 at 0.5417 0.5000 0.7849; neighbours 4 Ho at 2.65–2.70 Å
S ×4 at 0.7402 0.0000 0.3531; neighbours 5 Ho at 2.73–2.91 Å
Volume 266.6 Å³ per formula unit, formation energy -2.389 eV/atom

---

Ho3Sc2S7
Space group Cm (No. 8), 24 atoms in the conventional cell
Cell: a = 12.241 Å, b = 3.708 Å, c = 11.285 Å, β = 104.60 °
Ho ×2 at 0.8004 0.5000 0.1851; neighbours 7 S at 2.70–2.88 Å
Ho ×2 at 0.6957 0.0000 0.8061; neighbours 8 S at 2.70–3.57 Å
Ho ×2 at 0.6130 0.5000 0.4252; neighbours 6 S at 2.64–2.72 Å
Sc ×2 at 0.8873 0.0000 0.5801; neighbours 6 S at 2.53–2.66 Å
Sc ×2 at 0.9979 0.0000 0.9972; neighbours 6 S at 2.52–2.60 Å
S ×2 at 0.9649 0.0000 0.2090; neighbours 1 Sc at 2.52 Å, 3 Ho at 2.65–2.70 Å
S ×2 at 0.5311 0.5000 0.7855; neighbours 2 Sc at 2.52 Å, 2 Ho at 2.70 Å
S ×2 at 0.7659 0.5000 0.6473; neighbours 2 Sc at 2.61 Å, 3 Ho at 2.72–2.86 Å
S ×2 at 0.7476 0.0000 0.3576; neighbours 1 Sc at 2.66 Å, 4 Ho at 2.71–2.88 Å
S ×2 at 0.6512 0.0000 0.0465; neighbours 2 Sc at 2.60 Å, 3 Ho at 2.79–2.90 Å
S ×2 at 0.8446 0.5000 0.9490; neighbours 2 Sc at 2.60 Å, 3 Ho at 2.81–2.85 Å
S ×2 at 1.0000 0.5000 0.5115; neighbours 2 Sc at 2.54 Å, 3 Ho at 2.64–3.57 Å
Volume 247.8 Å³ per formula unit, formation energy -2.339 eV/atom

---

Ho12Si5S28
Space group P1 (No. 1), 45 atoms in the conventional cell
Cell: a = 9.684 Å, b = 11.207 Å, c = 11.219 Å, α = 60.77 °, β = 64.44 °, γ = 64.42 °
Ho ×1 at 0.7673 0.5754 0.7932; neighbours 8 S at 2.74–2.96 Å
Ho ×1 at 0.7782 0.0391 0.3128; neighbours 8 S at 2.66–3.64 Å
Ho ×1 at 0.3518 0.8015 0.0713; neighbours 8 S at 2.65–3.60 Å
Ho ×1 at 0.3660 0.3192 0.5434; neighbours 8 S at 2.70–2.99 Å
Ho ×1 at 0.8683 0.7558 0.0259; neighbours 8 S at 2.68–3.58 Å
Ho ×1 at 0.8699 0.2708 0.4918; neighbours 8 S at 2.71–2.96 Å
Ho ×1 at 0.2227 0.4642 0.1873; neighbours 8 S at 2.64–3.01 Å
Ho ×1 at 0.2256 0.9341 0.6987; neighbours 8 S at 2.73–3.26 Å
Ho ×1 at 0.6330 0.1900 0.9497; neighbours 8 S at 2.74–3.25 Å
Ho ×1 at 0.6548 0.6979 0.4278; neighbours 8 S at 2.66–3.02 Å
Ho ×1 at 0.1384 0.2336 0.9922; neighbours 8 S at 2.74–3.23 Å
Ho ×1 at 0.1286 0.7444 0.4757; neighbours 8 S at 2.66–3.07 Å
Si ×1 at 0.6660 0.4173 0.2424; neighbours 4 S at 2.09–2.14 Å
Si ×1 at 0.6657 0.9249 0.7514; neighbours 4 S at 2.10–2.13 Å
Si ×1 at 0.3339 0.5003 0.8299; neighbours 4 S at 2.09–2.13 Å
Si ×1 at 0.3331 0.0017 0.3339; neighbours 4 S at 2.10–2.13 Å
Si ×1 at 0.9986 0.2799 0.7198; neighbours 6 S at 2.30–2.38 Å
S ×1 at 0.5864 0.4600 0.4313; neighbours 1 Si at 2.14 Å, 3 Ho at 2.70–2.99 Å
S ×1 at 0.5768 0.9622 0.9425; neighbours 1 Si at 2.12 Å, 3 Ho at 2.87–2.95 Å
S ×1 at 0.8938 0.2658 0.2416; neighbours 1 Si at 2.12 Å, 3 Ho at 2.74–2.85 Å
S ×1 at 0.8980 0.7809 0.7556; neighbours 1 Si at 2.13 Å, 3 Ho at 2.80–3.07 Å
S ×1 at 0.5284 0.2949 0.2713; neighbours 1 Si at 2.13 Å, 3 Ho at 2.82–3.01 Å
S ×1 at 0.5119 0.8133 0.7876; neighbours 1 Si at 2.13 Å, 3 Ho at 2.74–2.89 Å
S ×1 at 0.4206 0.3089 0.7910; neighbours 1 Si at 2.13 Å, 3 Ho at 2.77–2.99 Å
S ×1 at 0.4204 0.8123 0.2928; neighbours 1 Si at 2.12 Å, 3 Ho at 2.77–2.90 Å
S ×1 at 0.1041 0.4971 0.9756; neighbours 1 Si at 2.12 Å, 3 Ho at 2.75–2.95 Å
S ×1 at 0.1021 0.9992 0.4806; neighbours 1 Si at 2.13 Å, 3 Ho at 2.78–2.93 Å
S ×1 at 0.4807 0.4710 0.9444; neighbours 1 Si at 2.13 Å, 3 Ho at 2.79–2.96 Å
S ×1 at 0.4740 0.9686 0.4551; neighbours 1 Si at 2.13 Å, 3 Ho at 2.74–2.93 Å
S ×1 at 0.6677 0.6034 0.0600; neighbours 1 Si at 2.09 Å, 3 Ho at 2.86–2.90 Å
S ×1 at 0.6658 0.1072 0.5640; neighbours 1 Si at 2.10 Å, 3 Ho at 2.87–2.91 Å
S ×1 at 0.3268 0.1924 0.1543; neighbours 1 Si at 2.10 Å, 3 Ho at 2.86–2.93 Å
S ×1 at 0.3395 0.6794 0.6401; neighbours 1 Si at 2.09 Å, 3 Ho at 2.88–2.97 Å
S ×1 at 0.7630 0.4326 0.6528; neighbours 1 Si at 2.36 Å, 4 Ho at 2.75–3.25 Å
S ×1 at 0.7434 0.9417 0.1570; neighbours 4 Ho at 2.66–3.02 Å
S ×1 at 0.0876 0.4651 0.6858; neighbours 1 Si at 2.38 Å, 4 Ho at 2.74–3.23 Å
S ×1 at 0.0966 0.9720 0.1875; neighbours 4 Ho at 2.65–3.03 Å
S ×1 at 0.1602 0.7634 0.9797; neighbours 4 Ho at 2.68–2.98 Å
S ×1 at 0.1506 0.2702 0.4919; neighbours 1 Si at 2.37 Å, 4 Ho at 2.71–3.26 Å
S ×1 at 0.2629 0.5887 0.3137; neighbours 4 Ho at 2.64–2.96 Å
S ×1 at 0.2263 0.1225 0.7876; neighbours 1 Si at 2.31 Å, 4 Ho at 2.74–3.60 Å
S ×1 at 0.9065 0.5545 0.2781; neighbours 4 Ho at 2.66–2.96 Å
S ×1 at 0.9094 0.0974 0.7630; neighbours 1 Si at 2.32 Å, 4 Ho at 2.74–3.58 Å
S ×1 at 0.8606 0.2834 0.9441; neighbours 1 Si at 2.30 Å, 4 Ho at 2.74–3.64 Å
S ×1 at 0.8338 0.7680 0.4978; neighbours 4 Ho at 2.66–2.90 Å
Volume 920.1 Å³ per formula unit, formation energy -1.877 eV/atom